Relaxed crystal structure (calculated, ±3 kJ/mol per atom)

MgMoWS4
Space group P3m1 (No. 156), 7 atoms in the conventional cell
Cell: a = 3.152 Å, c = 26.301 Å
Mg ×1; neighbours 1 S at 2.66 Å
Mo ×1; neighbours 6 S at 2.40 Å
W ×1; neighbours 6 S at 2.40 Å
S ×1; neighbours 3 W at 2.40 Å
S ×1; neighbours 3 Mo at 2.40 Å
S ×1; neighbours 3 Mo at 2.41 Å, 1 Mg at 2.66 Å
S ×1; neighbours 3 W at 2.41 Å
Volume 226.3 Å³ per formula unit, formation energy −494 kJ/mol


Relaxed crystal structures (±0.05 eV per atom)

MgMoWS4
Space group P1 (No. 1), 7 atoms in the conventional cell
Cell: a = 3.152 Å, b = 3.152 Å, c = 27.714 Å, α = 89.77 °, β = 89.89 °, γ = 60.01 °
Mg ×1 at 0.6668 0.6599 0.6988; neighbours 1 S at 2.73 Å
Mo ×1 at 0.6666 0.6689 0.8613; neighbours 6 S at 2.40 Å
W ×1 at 0.3333 0.3334 0.5430; neighbours 6 S at 2.40 Å
S ×1 at 0.6665 0.6688 0.4865; neighbours 3 W at 2.40 Å
S ×1 at 0.3334 0.3335 0.9176; neighbours 3 Mo at 2.40 Å
S ×1 at 0.3332 0.3376 0.8044; neighbours 3 Mo at 2.41 Å
S ×1 at 0.6668 0.6646 0.6001; neighbours 3 W at 2.41 Å, 1 Mg at 2.73 Å
Volume 238.4 Å³ per formula unit, formation energy -5.09 eV per formula unit

Mg2MoW3S8
Space group R3m (No. 160), 42 atoms in the conventional cell
Cell: a = 6.980 Å, c = 17.539 Å
Mg ×3 at 0.3333 0.6667 0.8121; neighbours 4 S at 2.29–2.37 Å
Mg ×3 at 0.3333 0.6667 0.5779; neighbours 4 S at 2.33–2.55 Å
Mo ×3 at 0.6667 0.3333 0.7957; neighbours 6 S at 2.37–2.59 Å
W ×9 at 0.2850 0.1425 0.6726; neighbours 6 S at 2.38–2.56 Å
S ×9 at 0.0152 0.5076 0.7335; neighbours 1 Mg at 2.37 Å, 1 Mo at 2.37 Å, 2 W at 2.46 Å
S ×9 at 0.1410 0.8590 0.5736; neighbours 1 Mg at 2.33 Å, 2 W at 2.44 Å, 1 Mo at 2.59 Å
S ×3 at 0.0000 0.0000 0.7661; neighbours 3 W at 2.38 Å, 1 Mg at 2.55 Å
S ×3 at 0.6667 0.3333 0.6095; neighbours 1 Mg at 2.29 Å, 3 W at 2.56 Å
Volume 246.7 Å³ per formula unit, formation energy -11.85 eV per formula unit

Mg2Y3MoS8
Space group R-3m (No. 166), 42 atoms in the conventional cell
Cell: a = 7.758 Å, c = 18.569 Å
Y ×9 at 0.3333 0.1667 0.6667; neighbours 6 S at 2.68–2.72 Å
Mg ×6 at 0.6667 0.3333 0.4586; neighbours 4 S at 2.40–2.48 Å
Mo ×3 at 0.6667 0.3333 0.8333; neighbours 6 S at 2.55 Å
S ×18 at 0.3118 0.1559 0.4213; neighbours 1 Mg at 2.48 Å, 1 Mo at 2.55 Å, 2 Y at 2.72 Å
S ×6 at 0.0000 0.0000 0.7455; neighbours 1 Mg at 2.40 Å, 3 Y at 2.68 Å
Volume 322.6 Å³ per formula unit, formation energy -25.71 eV per formula unit
Same arrangement of atoms: Li2V3WO8, Li2Co3TiO8, Mg2Co3TiS8, Mg2CoCr3S8

Mg2YMo3S8
Space group R-3m (No. 166), 42 atoms in the conventional cell
Cell: a = 7.425 Å, c = 18.347 Å
Y ×3 at 0.3333 0.6667 0.1667; neighbours 6 S at 2.68 Å
Mg ×6 at 0.6667 0.3333 0.2085; neighbours 4 S at 2.41–2.48 Å
Mo ×9 at 0.1667 0.3333 0.3333; neighbours 6 S at 2.50–2.53 Å
S ×6 at 0.6667 0.3333 0.0736; neighbours 1 Mg at 2.48 Å, 3 Mo at 2.53 Å
S ×18 at 0.1729 0.3457 0.0738; neighbours 1 Mg at 2.41 Å, 2 Mo at 2.50 Å, 1 Y at 2.68 Å
Volume 292.0 Å³ per formula unit, formation energy -15.63 eV per formula unit
Same arrangement of atoms: NiMn2V3O8, Li2Cr3SbO8, Li2Cr3VO8, Mg2GaV3S8

Mg14MoSb
Space group P-6m2 (No. 187), 16 atoms in the conventional cell
Cell: a = 6.280 Å, c = 10.031 Å
Mg ×3 at 0.6652 0.8326 0.0000; neighbours 10 Mg at 3.04–3.15 Å, 2 Mo at 3.14 Å
Mg ×3 at 0.6675 0.8338 0.5000; neighbours 10 Mg at 3.08–3.19 Å, 2 Sb at 3.14 Å
Mg ×6 at 0.8282 0.1718 0.2405; neighbours 1 Mo at 2.98 Å, 10 Mg at 3.04–3.24 Å, 1 Sb at 3.14 Å
Mg ×2 at 0.3333 0.6667 0.2523; neighbours 12 Mg at 3.08–3.14 Å
Sb ×1 at 0.6667 0.3333 0.5000; neighbours 12 Mg at 3.14 Å
Mo ×1 at 0.6667 0.3333 0.0000; neighbours 12 Mg at 2.98–3.14 Å
Volume 342.6 Å³ per formula unit, formation energy 0.85 eV per formula unit
Same arrangement of atoms: Mg14CoSb, LiMg14Cr, Mg14VCo, NaMg14Fe

Mg14MoSb
Space group Amm2 (No. 38), 32 atoms in the conventional cell
Cell: a = 10.206 Å, b = 6.192 Å, c = 10.835 Å
Mg ×2 at 0.0000 0.5000 0.6671; neighbours 12 Mg at 3.10–3.18 Å
Mg ×2 at 0.0000 0.0000 0.6662; neighbours 12 Mg at 3.09–3.22 Å
Mg ×4 at 0.5000 0.7502 0.4153; neighbours 2 Sb at 3.03–3.22 Å, 8 Mg at 3.06–3.15 Å, 2 Mo at 3.09–3.15 Å
Mg ×4 at 0.0000 0.7527 0.4185; neighbours 12 Mg at 3.06–3.21 Å
Mg ×8 at 0.2605 0.7440 0.5847; neighbours 1 Mo at 2.99 Å, 10 Mg at 3.02–3.22 Å, 1 Sb at 3.08 Å
Mg ×4 at 0.2583 0.0000 0.3275; neighbours 11 Mg at 3.03–3.21 Å, 1 Mo at 3.05 Å
Mg ×4 at 0.2446 0.5000 0.3357; neighbours 11 Mg at 3.08–3.15 Å, 1 Sb at 3.13 Å
Sb ×2 at 0.5000 0.0000 0.6755; neighbours 10 Mg at 3.03–3.22 Å, 2 Mo at 3.10 Å
Mo ×2 at 0.5000 0.5000 0.6622; neighbours 10 Mg at 2.99–3.15 Å, 2 Sb at 3.10 Å
Volume 342.4 Å³ per formula unit, formation energy 1.22 eV per formula unit

MgMo6Se8
Space group P-1 (No. 2), 30 atoms in the conventional cell
Cell: a = 6.735 Å, b = 6.748 Å, c = 13.437 Å, α = 94.56 °, β = 90.17 °, γ = 94.99 °
Mg ×2 at 0.0824 0.8788 0.2534; neighbours 5 Se at 2.56–2.77 Å
Mo ×2 at 0.5916 0.7706 0.4786; neighbours 5 Se at 2.51–2.66 Å, 4 Mo at 2.64–2.75 Å
Mo ×2 at 0.5900 0.7705 0.9760; neighbours 5 Se at 2.51–2.65 Å, 4 Mo at 2.68–2.74 Å
Mo ×2 at 0.4470 0.5881 0.6324; neighbours 5 Se at 2.56–2.65 Å, 4 Mo at 2.64–2.73 Å
Mo ×2 at 0.2327 0.5431 0.4591; neighbours 5 Se at 2.52–2.70 Å, 4 Mo at 2.67–2.75 Å
Mo ×2 at 0.4487 0.5823 0.1323; neighbours 5 Se at 2.55–2.65 Å, 4 Mo at 2.64–2.71 Å
Mo ×2 at 0.2333 0.5410 0.9604; neighbours 5 Se at 2.54–2.71 Å, 4 Mo at 2.64–2.74 Å
Se ×2 at 0.2641 0.8679 0.5661; neighbours 4 Mo at 2.52–2.66 Å
Se ×2 at 0.2619 0.8698 0.0681; neighbours 4 Mo at 2.54–2.65 Å, 1 Mg at 2.77 Å
Se ×2 at 0.3956 0.7326 0.3180; neighbours 4 Mo at 2.51–2.65 Å, 1 Mg at 2.58 Å
Se ×2 at 0.7889 0.7918 0.6406; neighbours 3 Mo at 2.53–2.57 Å, 1 Mg at 2.62 Å
Se ×2 at 0.3864 0.7323 0.8178; neighbours 4 Mo at 2.51–2.65 Å
Se ×2 at 0.7769 0.8009 0.1390; neighbours 3 Mo at 2.51–2.57 Å, 1 Mg at 2.56 Å
Se ×2 at 0.8842 0.6303 0.3801; neighbours 4 Mo at 2.56–2.70 Å, 1 Mg at 2.75 Å
Se ×2 at 0.8851 0.6302 0.8802; neighbours 4 Mo at 2.56–2.71 Å
Volume 303.2 Å³ per formula unit, formation energy -10.24 eV per formula unit

MgMo6Se8
Space group P1 (No. 1), 15 atoms in the conventional cell
Cell: a = 6.721 Å, b = 6.736 Å, c = 6.744 Å, α = 94.86 °, β = 94.74 °, γ = 90.03 °
Mg ×1 at 0.9926 0.9186 0.1206; neighbours 5 Se at 2.56–2.78 Å
Mo ×1 at 0.2364 0.5519 0.4173; neighbours 5 Se at 2.55–2.65 Å, 4 Mo at 2.64–2.70 Å
Mo ×1 at 0.7660 0.4466 0.5886; neighbours 5 Se at 2.55–2.65 Å, 4 Mo at 2.65–2.73 Å
Mo ×1 at 0.4181 0.2327 0.5416; neighbours 5 Se at 2.53–2.69 Å, 4 Mo at 2.64–2.75 Å
Mo ×1 at 0.5788 0.7663 0.4574; neighbours 5 Se at 2.53–2.73 Å, 4 Mo at 2.67–2.74 Å
Mo ×1 at 0.5461 0.4091 0.2292; neighbours 5 Se at 2.50–2.66 Å, 4 Mo at 2.66–2.74 Å
Mo ×1 at 0.4555 0.5901 0.7711; neighbours 5 Se at 2.52–2.65 Å, 4 Mo at 2.65–2.75 Å
Se ×1 at 0.2208 0.2237 0.1989; neighbours 3 Mo at 2.50–2.56 Å, 1 Mg at 2.56 Å
Se ×1 at 0.7800 0.7869 0.7928; neighbours 3 Mo at 2.53–2.57 Å, 1 Mg at 2.62 Å
Se ×1 at 0.3645 0.7392 0.1291; neighbours 4 Mo at 2.53–2.65 Å, 1 Mg at 2.78 Å
Se ×1 at 0.6345 0.2641 0.8683; neighbours 4 Mo at 2.53–2.66 Å
Se ×1 at 0.7414 0.1162 0.3703; neighbours 4 Mo at 2.56–2.73 Å, 1 Mg at 2.75 Å
Se ×1 at 0.2620 0.8859 0.6292; neighbours 4 Mo at 2.56–2.69 Å
Se ×1 at 0.1375 0.3878 0.7329; neighbours 4 Mo at 2.52–2.65 Å
Se ×1 at 0.8647 0.6059 0.2688; neighbours 4 Mo at 2.50–2.65 Å, 1 Mg at 2.58 Å
Volume 303.2 Å³ per formula unit, formation energy -10.23 eV per formula unit